Relaxed crystal structure (computed, machine-learned potential, ±0.03 eV per atom)

AgGaGe2Se6
Space group Cc (No. 9), 40 atoms in the conventional cell
Cell: a = 7.049 Å, b = 12.369 Å, c = 12.344 Å, β = 105.36 °
Ga ×4; neighbours 4 Se at 2.40–2.42 Å
Ag ×4; neighbours 4 Se at 2.66–2.87 Å
Ge ×4; neighbours 4 Se at 2.35–2.39 Å
Ge ×4; neighbours 4 Se at 2.33–2.38 Å
Se ×4; neighbours 1 Ge at 2.35 Å, 1 Ga at 2.42 Å, 1 Ag at 2.66 Å
Se ×4; neighbours 1 Ge at 2.34 Å, 1 Ga at 2.41 Å, 1 Ag at 2.68 Å
Se ×4; neighbours 2 Ge at 2.38 Å, 1 Ag at 2.85 Å
Se ×4; neighbours 2 Ge at 2.35 Å
Se ×4; neighbours 1 Ge at 2.36 Å, 1 Ga at 2.41 Å, 1 Ag at 2.87 Å
Se ×4; neighbours 1 Ge at 2.33 Å, 1 Ga at 2.40 Å
Volume 259.5 Å³ per formula unit, formation energy -4.16 eV per formula unit